Mg14CSb polymorphs (computed, ±7 meV/atom)

1) P1, 356.8 Å³ per formula unit, energy above the lowest 0 meV/atom; a = 6.152 Å, b = 6.403 Å, c = 9.531 Å, α = 81.1 °, β = 84.9 °, γ = 74.4 °
   Mg: 9 to 12 Mg at 3.02–3.46 Å, 0 to 1 C at 2.17–2.20 Å, 0 to 2 Sb at 3.01–3.41 Å
   Sb: 11 Mg at 3.01–3.41 Å
   C: 6 Mg at 2.17–2.20 Å

2) P1, 355.2 Å³ per formula unit, energy above the lowest 2 meV/atom; a = 6.253 Å, b = 6.305 Å, c = 10.367 Å, α = 90.0 °, β = 90.3 °, γ = 119.6 °
   Mg: 0 to 1 C at 2.17–2.22 Å, 9 to 12 Mg at 3.04–3.27 Å, 0 to 2 Sb at 3.09–3.23 Å
   Sb: 11 Mg at 3.09–3.23 Å
   C: 6 Mg at 2.17–2.22 Å

---

Mg14CdAl polymorphs (±2 kcal/mol)

1) Amm2, 352.1 Å³ per formula unit, energy above the lowest 2.0 kcal/mol; a = 10.214 Å, b = 6.345 Å, c = 10.865 Å
   Mg: 8 to 12 Mg at 3.09–3.21 Å, 0 to 2 Al at 3.07–3.19 Å, 0 to 2 Cd at 3.07–3.18 Å
   Al: 10 Mg at 3.07–3.19 Å, 2 Cd at 3.17 Å
   Cd: 10 Mg at 3.07–3.18 Å, 2 Al at 3.17 Å

2) P-6m2, 350.7 Å³ per formula unit, energy above the lowest 0.0 kcal/mol; a = 6.294 Å, c = 10.224 Å
   Mg: 10 to 12 Mg at 3.12–3.18 Å, 0 to 2 Al at 3.11–3.15 Å, 0 to 2 Cd at 3.14 Å
   Al: 12 Mg at 3.11–3.15 Å
   Cd: 12 Mg at 3.14 Å

---

Mg14CdBiO16 polymorphs (±5 kcal/mol)

1) Pm, 331.0 Å³ per formula unit, energy above the lowest 16.8 kcal/mol; a = 8.525 Å, b = 4.236 Å, c = 9.170 Å, β = 91.6 °
   Mg: 5 to 6 O at 1.97–2.42 Å
   Cd: 6 O at 2.12–2.40 Å
   Bi: 6 O at 2.22–2.73 Å
   O: 3 to 6 Mg at 1.97–2.42 Å, 0 to 2 Cd at 2.12–2.40 Å, 0 to 2 Bi at 2.22–2.73 Å

2) Pm, 347.8 Å³ per formula unit, energy above the lowest 0.0 kcal/mol; a = 8.320 Å, b = 4.087 Å, c = 10.235 Å, β = 92.0 °
   Mg: 5 to 6 O at 1.98–2.57 Å
   Cd: 5 O at 2.21–2.34 Å
   Bi: 5 O at 2.21–2.87 Å
   O: 3 to 6 Mg at 1.98–2.57 Å, 0 to 2 Cd at 2.21–2.34 Å, 0 to 2 Bi at 2.21–2.87 Å